Crystal structures (calculated, machine-learned potential, ±0.7 kcal/mol per atom)

SmMoO5
Space group P2_1/c (No. 14), 28 atoms in the conventional cell
Cell: a = 5.338 Å, b = 12.585 Å, c = 6.935 Å, β = 117.07 °
Sm ×4 at 0.8448 0.0636 0.2177
Mo ×4 at 0.5898 0.3666 0.1507
O ×4 at 0.0389 0.4440 0.4823
O ×4 at 0.5179 0.9238 0.1595
O ×4 at 0.7872 0.4450 0.0423
O ×4 at 0.7451 0.2439 0.2488
O ×4 at 0.7194 0.6626 0.0772
Volume 103.7 Å³ per formula unit, formation energy -412 kcal/mol

---

Sm2Mo4O15
Space group P-1 (No. 2), 63 atoms in the conventional cell
Cell: a = 9.348 Å, b = 10.913 Å, c = 11.466 Å, α = 104.40 °, β = 109.37 °, γ = 108.88 °
Sm ×2 at 0.3358 0.6601 0.7988
Sm ×2 at 0.2350 0.2224 0.1749
Sm ×2 at 0.7861 0.9440 0.4099
Mo ×2 at 0.4748 0.5640 0.1324
Mo ×2 at 0.2676 0.9814 0.9202
Mo ×2 at 0.0887 0.5323 0.1819
Mo ×2 at 0.0860 0.3122 0.4465
Mo ×2 at 0.9337 0.1325 0.7968
Mo ×2 at 0.4156 0.7760 0.5183
O ×2 at 0.4532 0.4255 0.1969
O ×2 at 0.3257 0.6093 0.1658
O ×2 at 0.3846 0.1447 0.0658
O ×2 at 0.0546 0.9232 0.8878
O ×2 at 0.3342 0.8540 0.9494
O ×2 at 0.4114 0.5564 0.9583
O ×2 at 0.0917 0.4991 0.7977
O ×2 at 0.1869 0.4670 0.5917
O ×2 at 0.1043 0.3770 0.1668
O ×2 at 0.2286 0.3084 0.3786
O ×2 at 0.4158 0.1644 0.5210
O ×2 at 0.3339 0.2878 0.7554
O ×2 at 0.2929 0.0143 0.7842
O ×2 at 0.9654 0.8390 0.5116
O ×2 at 0.0277 0.9342 0.3417
O ×2 at 0.6606 0.0988 0.4539
O ×2 at 0.5240 0.2644 0.3374
O ×2 at 0.7523 0.3839 0.6189
O ×1 at 0.0000 0.5000 0.0000
O ×2 at 0.2187 0.0083 0.1985
O ×2 at 0.1518 0.7465 0.2274
O ×2 at 0.8807 0.7836 0.0513
O ×2 at 0.1027 0.7003 0.6695
Volume 319.2 Å³ per formula unit, formation energy -1206 kcal/mol

---

Sm2Mo2O7
Space group Fd-3m (No. 227), 88 atoms in the conventional cell, origin choice 2
Cell: a = 10.340 Å
Sm ×16 at 0.7500 0.7500 0.0000
Mo ×16 at 0.0000 0.0000 0.5000
O ×48 at 0.8750 0.8750 0.1657
O ×8 at 0.3750 0.8750 0.3750
Volume 138.2 Å³ per formula unit, formation energy -713 kcal/mol

---

Sm2Mo2O7
Space group Pmn2_1 (No. 31), 44 atoms in the conventional cell
Cell: a = 7.100 Å, b = 7.423 Å, c = 10.222 Å
Sm ×2 at 0.5000 0.4891 0.4933
Sm ×4 at 0.2496 0.2489 0.2499
Sm ×2 at 0.0000 0.0093 0.0057
Mo ×2 at 0.5000 0.5154 0.0173
Mo ×4 at 0.2502 0.2515 0.7503
Mo ×2 at 0.0000 0.9829 0.4827
O ×2 at 0.5000 0.2097 0.8593
O ×4 at 0.2044 0.0183 0.6207
O ×2 at 0.5000 0.7725 0.9023
O ×2 at 0.5000 0.7035 0.1437
O ×4 at 0.2052 0.5157 0.3782
O ×4 at 0.2479 0.5107 0.1296
O ×2 at 0.5000 0.2377 0.6319
O ×2 at 0.0000 0.2621 0.8700
O ×4 at 0.2497 0.0133 0.8694
O ×2 at 0.0000 0.7285 0.6003
Volume 134.7 Å³ per formula unit, formation energy -613 kcal/mol

* * *

Crystal structure (±0.03 eV per atom)

Sm2Mo6TeO44
Space group P-1 (No. 2), 53 atoms in the conventional cell
Cell: a = 8.170 Å, b = 9.142 Å, c = 11.674 Å, α = 73.99 °, β = 78.40 °, γ = 74.38 °
Sm ×2 at 0.3162 0.8110 0.3790; neighbours 9 O at 2.21–3.23 Å
Te ×1 at 0.5000 0.0000 0.5000; neighbours 6 O at 1.89–2.00 Å
Mo ×2 at 0.2992 0.3802 0.4125; neighbours 6 O at 1.67–2.47 Å
Mo ×2 at 0.1579 0.1554 0.6879; neighbours 6 O at 1.68–2.52 Å
Mo ×2 at 0.3978 0.7959 0.7863; neighbours 6 O at 1.69–2.65 Å
O ×2 at 0.2550 0.1113 0.4897; neighbours 1 O at 1.45 Å, 1 Te at 2.00 Å, 2 Mo at 2.40–2.47 Å, 1 Sm at 3.23 Å
O ×2 at 0.5598 0.1966 0.4460; neighbours 1 Te at 1.89 Å, 2 Mo at 2.36–2.65 Å, 1 Sm at 2.43 Å
O ×2 at 0.2720 0.3121 0.5847; neighbours 2 Mo at 1.92 Å
O ×2 at 0.0937 0.4601 0.3933; neighbours 1 Mo at 1.67 Å
O ×2 at 0.3916 0.5408 0.3905; neighbours 1 Mo at 1.76 Å, 1 Sm at 2.35 Å
O ×2 at 0.4726 0.0249 0.6596; neighbours 1 Te at 1.90 Å, 2 Mo at 2.36–2.52 Å, 1 Sm at 2.48 Å
O ×2 at 0.1897 0.9401 0.7329; neighbours 2 Mo at 1.85–1.94 Å
O ×2 at 0.9448 0.2089 0.6585; neighbours 1 Mo at 1.75 Å, 1 Sm at 2.32 Å
O ×2 at 0.1550 0.2000 0.8188; neighbours 1 Mo at 1.68 Å
O ×2 at 0.6274 0.6961 0.7260; neighbours 2 Mo at 1.86–1.94 Å
O ×2 at 0.4239 0.8491 0.9077; neighbours 1 Mo at 1.69 Å
O ×2 at 0.3157 0.6357 0.8433; neighbours 1 Mo at 1.69 Å
O ×2 at 0.1156 0.1907 0.1693; neighbours 1 O at 1.20 Å
O ×2 at 0.2182 0.6281 0.1121; neighbours 1 O at 1.21 Å
O ×2 at 0.2002 0.0602 0.1703; neighbours 1 O at 1.20 Å, 1 Sm at 2.95 Å
O ×2 at 0.5679 0.6844 0.1403; neighbours 2 O at 1.23–1.30 Å
O ×2 at 0.4876 0.8151 0.1693; neighbours 1 O at 1.30 Å, 1 Sm at 2.56 Å
O ×2 at 0.1757 0.0282 0.4356; neighbours 1 O at 1.45 Å, 1 Sm at 2.21 Å
O ×2 at 0.1418 0.6984 0.5947; neighbours 1 O at 1.21 Å, 1 Sm at 2.71 Å
O ×2 at 0.1263 0.5515 0.0998; neighbours 1 O at 1.21 Å
O ×2 at 0.1814 0.5831 0.6728; neighbours 1 O at 1.21 Å
O ×2 at 0.3274 0.3042 0.9521; neighbours 1 O at 1.23 Å
Volume 799.5 Å³ per formula unit, formation energy -63.09 eV per formula unit